Crystal structure (calculated, ±0.03 eV/atom)

### Rb3LaCl6O2
Space group P6_3/m (No. 176), 72 atoms in the conventional cell
Cell: a = 12.029 Å, c = 16.437 Å
Rb ×12; neighbours 1 O at 2.94 Å, 7 Cl at 3.12–3.46 Å
Rb ×4; neighbours 6 Cl at 3.28–3.46 Å, 3 O at 3.74 Å
Rb ×2; neighbours 6 Cl at 3.15 Å
La ×6; neighbours 2 O at 2.57 Å, 6 Cl at 2.84–2.89 Å
Cl ×6; neighbours 1 La at 2.84 Å, 4 Rb at 3.30–3.41 Å
Cl ×6; neighbours 1 La at 2.84 Å, 4 Rb at 3.28–3.46 Å
Cl ×12; neighbours 2 La at 2.89 Å, 2 Rb at 3.12–3.15 Å
Cl ×12; neighbours 4 Rb at 3.23–3.46 Å
O ×12; neighbours 1 La at 2.57 Å, 2 Rb at 2.94–3.74 Å
Volume 343.3 Å³ per formula unit, formation energy -1.649 eV/atom
Same arrangement of atoms: Rb3NdCl6O2, Rb3PrCl6O2

* * *

Crystal structures (±5 kJ/mol per atom)

### Na2MgSn3Si2S4O24
Space group P1 (No. 1), 108 atoms in the conventional cell
Cell: a = 8.444 Å, b = 8.454 Å, c = 22.706 Å, α = 89.12 °, β = 89.23 °, γ = 60.11 °
Na: neighbours 5 to 8 O at 2.18–3.05 Å
Mg: neighbours 6 O at 1.90–2.24 Å
Si: neighbours 4 O at 1.56–1.66 Å
Sn: neighbours 6 O at 1.89–2.24 Å
S: neighbours 4 O at 1.42–1.51 Å
O: neighbours 0 to 1 S at 1.42–1.51 Å, 0 to 1 Sn at 1.89–2.24 Å, 0 to 1 Si at 1.56–1.66 Å, 0 to 2 Na at 2.18–3.05 Å, 0 to 1 Mg at 1.90–2.24 Å
Volume 468.4 Å³ per formula unit, formation energy -7124 kJ/mol

### MgYZn
Space group P-62m (No. 189), 9 atoms in the conventional cell
Cell: a = 7.543 Å, c = 4.119 Å
Y ×3 at 0.0000 0.5868 0.5000; neighbours 5 Zn at 3.07–3.12 Å, 6 Mg at 3.29–3.41 Å, 6 Y at 3.94–4.12 Å
Mg ×3 at 0.7532 0.7532 0.0000; neighbours 4 Zn at 2.78–2.90 Å, 2 Mg at 3.22 Å, 6 Y at 3.29–3.41 Å
Zn ×2 at 0.6667 0.3333 0.0000; neighbours 3 Mg at 2.90 Å, 6 Y at 3.07 Å
Zn ×1 at 0.0000 0.0000 0.5000; neighbours 6 Mg at 2.78 Å, 3 Y at 3.12 Å
Volume 67.7 Å³ per formula unit, formation energy -84 kJ/mol

### Na2LuWPO8
Space group Ibca (No. 73), 104 atoms in the conventional cell
Cell: a = 6.753 Å, b = 11.939 Å, c = 17.926 Å
Na ×16 at 0.0073 0.0576 0.8462; neighbours 6 O at 2.26–2.89 Å
Lu ×8 at 0.2500 0.6790 0.5000; neighbours 8 O at 2.21–2.38 Å
P ×8 at 0.7500 0.0680 0.5000; neighbours 4 O at 1.53 Å
W ×8 at 0.0000 0.2500 0.6763; neighbours 4 O at 1.76–1.79 Å
O ×16 at 0.7405 0.9912 0.4319; neighbours 1 P at 1.53 Å, 2 Na at 2.34–2.43 Å, 1 Lu at 2.37 Å
O ×16 at 0.9270 0.1487 0.4934; neighbours 1 P at 1.54 Å, 2 Lu at 2.21–2.38 Å, 1 Na at 2.89 Å
O ×16 at 0.7847 0.2728 0.6198; neighbours 1 W at 1.79 Å, 1 Lu at 2.23 Å, 1 Na at 2.89 Å
O ×16 at 0.5405 0.8713 0.2305; neighbours 1 W at 1.76 Å, 2 Na at 2.26–2.64 Å
Volume 180.6 Å³ per formula unit, formation energy -3500 kJ/mol

### MoWTe2SeS
Space group P3m1 (No. 156), 12 atoms in the conventional cell
Cell: a = 3.360 Å, c = 35.582 Å
Te ×1 at 0.6667 0.3333 0.7138; neighbours 3 W at 2.69 Å
Te ×1 at 0.0000 0.0000 0.4077; neighbours 3 W at 2.69 Å
Te ×1 at 0.0000 0.0000 0.5128; neighbours 3 W at 2.69 Å
Te ×1 at 0.6667 0.3333 0.6088; neighbours 3 W at 2.69 Å
Mo ×1 at 0.6667 0.3333 0.1042; neighbours 6 Se at 2.54 Å
Mo ×1 at 0.0000 0.0000 0.2772; neighbours 6 S at 2.45 Å
W ×1 at 0.6667 0.3333 0.4602; neighbours 6 Te at 2.69 Å, 6 W at 3.36 Å
W ×1 at 0.0000 0.0000 0.6614; neighbours 6 Te at 2.69 Å, 6 W at 3.36 Å
Se ×1 at 0.0000 0.0000 0.0582; neighbours 3 Mo at 2.54 Å
Se ×1 at 0.0000 0.0000 0.1502; neighbours 3 Mo at 2.54 Å
S ×1 at 0.6667 0.3333 0.3193; neighbours 3 Mo at 2.45 Å
S ×1 at 0.6667 0.3333 0.2350; neighbours 3 Mo at 2.45 Å
Volume 173.9 Å³ per formula unit, formation energy -241 kJ/mol